# Crystal structures (computed, from a machine-learned potential, ±0.03 eV/atom)

### Cu2Ta3S6
Space group P3m1 (No. 156), 22 atoms in the conventional cell
Cell: a = 3.321 Å, c = 39.184 Å
Ta ×1 at 0.3333 0.6667 0.2670; neighbours 6 S at 2.46–2.49 Å
Ta ×1 at 0.3333 0.6667 0.5907; neighbours 6 S at 2.45–2.50 Å
Ta ×1 at 0.3333 0.6667 0.9140; neighbours 6 S at 2.45–2.50 Å
Ta ×1 at 0.0000 0.0000 0.0670; neighbours 6 S at 2.46–2.49 Å
Ta ×1 at 0.0000 0.0000 0.4195; neighbours 6 S at 2.45–2.47 Å
Ta ×1 at 0.0000 0.0000 0.7428; neighbours 6 S at 2.45–2.47 Å
Cu ×1 at 0.3333 0.6667 0.1892; neighbours 3 S at 2.41 Å
Cu ×1 at 0.3333 0.6667 0.5154; neighbours 4 S at 2.19–2.35 Å
Cu ×1 at 0.3333 0.6667 0.8386; neighbours 4 S at 2.19–2.35 Å
Cu ×1 at 0.0000 0.0000 0.1448; neighbours 3 S at 2.41 Å
S ×1 at 0.3333 0.6667 0.1074; neighbours 3 Cu at 2.41 Å, 3 Ta at 2.49 Å
S ×1 at 0.3333 0.6667 0.4594; neighbours 1 Cu at 2.19 Å, 3 Ta at 2.47 Å
S ×1 at 0.3333 0.6667 0.7826; neighbours 1 Cu at 2.19 Å, 3 Ta at 2.47 Å
S ×1 at 0.0000 0.0000 0.2266; neighbours 3 Cu at 2.41 Å, 3 Ta at 2.49 Å
S ×1 at 0.0000 0.0000 0.5499; neighbours 3 Cu at 2.35 Å, 3 Ta at 2.50 Å
S ×1 at 0.0000 0.0000 0.8731; neighbours 3 Cu at 2.35 Å, 3 Ta at 2.50 Å
S ×1 at 0.0000 0.0000 0.3063; neighbours 3 Ta at 2.46 Å
S ×1 at 0.0000 0.0000 0.6297; neighbours 3 Ta at 2.45 Å
S ×1 at 0.0000 0.0000 0.9530; neighbours 3 Ta at 2.45 Å
S ×1 at 0.3333 0.6667 0.0277; neighbours 3 Ta at 2.46 Å
S ×1 at 0.3333 0.6667 0.3806; neighbours 3 Ta at 2.45 Å
S ×1 at 0.3333 0.6667 0.7039; neighbours 3 Ta at 2.45 Å
Volume 187.1 Å³ per formula unit, formation energy -0.973 eV/atom

---

### Cu3Ta8S24
Space group Pm (No. 6), 35 atoms in the conventional cell
Cell: a = 9.432 Å, b = 3.401 Å, c = 21.251 Å, β = 90.12 °
Ta ×1 at 0.4566 0.0000 0.1836; neighbours 6 S at 2.28–2.66 Å, 2 Cu at 2.78 Å
Ta ×1 at 0.9577 0.0000 0.3165; neighbours 6 S at 2.28–2.65 Å, 2 Cu at 2.78 Å
Ta ×1 at 0.5362 0.5000 0.8145; neighbours 6 S at 2.27–2.67 Å, 2 Cu at 2.78 Å
Ta ×1 at 0.0457 0.5000 0.6891; neighbours 6 S at 2.17–2.75 Å
Ta ×1 at 0.3278 0.0000 0.9578; neighbours 8 S at 2.50–2.60 Å
Ta ×1 at 0.8281 0.0000 0.5406; neighbours 8 S at 2.50–2.59 Å
Ta ×1 at 0.6728 0.5000 0.0392; neighbours 8 S at 2.51–2.60 Å
Ta ×1 at 0.1724 0.5000 0.4620; neighbours 8 S at 2.50–2.61 Å
Cu ×1 at 0.6646 0.0000 0.7280; neighbours 4 S at 2.27–2.30 Å, 2 Ta at 2.78 Å
Cu ×1 at 0.8331 0.5000 0.2291; neighbours 4 S at 2.27–2.30 Å, 2 Ta at 2.78 Å
Cu ×1 at 0.3328 0.5000 0.2710; neighbours 4 S at 2.27–2.30 Å, 2 Ta at 2.78 Å
S ×1 at 0.4828 0.0000 0.0590; neighbours 4 Ta at 2.51–2.66 Å
S ×1 at 0.9834 0.0000 0.4407; neighbours 4 Ta at 2.50–2.65 Å
S ×1 at 0.5178 0.5000 0.9399; neighbours 4 Ta at 2.50–2.67 Å
S ×1 at 0.0167 0.5000 0.5602; neighbours 4 Ta at 2.50–2.75 Å
S ×1 at 0.2156 0.0000 0.6689; neighbours 2 Ta at 2.38 Å
S ×1 at 0.7154 0.0000 0.8326; neighbours 1 Cu at 2.27 Å, 2 Ta at 2.43 Å
S ×1 at 0.7783 0.5000 0.3331; neighbours 1 Cu at 2.27 Å, 2 Ta at 2.43 Å
S ×1 at 0.2773 0.5000 0.1669; neighbours 1 Cu at 2.27 Å, 2 Ta at 2.42 Å
S ×1 at 0.3485 0.0000 0.8366; neighbours 3 Ta at 2.50–2.58 Å
S ×1 at 0.8531 0.0000 0.6619; neighbours 1 Cu at 2.27 Å, 3 Ta at 2.55–2.59 Å
S ×1 at 0.6474 0.5000 0.1610; neighbours 1 Cu at 2.27 Å, 3 Ta at 2.52–2.60 Å
S ×1 at 0.1483 0.5000 0.3395; neighbours 1 Cu at 2.27 Å, 3 Ta at 2.52–2.61 Å
S ×1 at 0.4914 0.0000 0.2898; neighbours 1 Ta at 2.28 Å, 2 Cu at 2.30 Å
S ×1 at 0.9915 0.0000 0.2103; neighbours 1 Ta at 2.28 Å, 2 Cu at 2.30 Å
S ×1 at 0.5056 0.5000 0.7085; neighbours 1 Ta at 2.27 Å, 2 Cu at 2.30 Å
S ×1 at 0.0168 0.5000 0.7902; neighbours 1 Ta at 2.17 Å
S ×1 at 0.3601 0.0000 0.4340; neighbours 1 S at 2.07 Å, 2 Ta at 2.53 Å
S ×1 at 0.8607 0.0000 0.0680; neighbours 1 S at 2.05 Å, 2 Ta at 2.53 Å
S ×1 at 0.6401 0.5000 0.5689; neighbours 1 S at 2.05 Å, 2 Ta at 2.53 Å
S ×1 at 0.1396 0.5000 0.9291; neighbours 1 S at 2.06 Å, 2 Ta at 2.53 Å
S ×1 at 0.3054 0.0000 0.5281; neighbours 1 S at 2.07 Å, 2 Ta at 2.54 Å
S ×1 at 0.8077 0.0000 0.9742; neighbours 1 S at 2.05 Å, 2 Ta at 2.54 Å
S ×1 at 0.6932 0.5000 0.4752; neighbours 1 S at 2.05 Å, 2 Ta at 2.54 Å
S ×1 at 0.1934 0.5000 0.0230; neighbours 1 S at 2.06 Å, 2 Ta at 2.53 Å
Volume 681.8 Å³ per formula unit, formation energy -0.905 eV/atom

---

### Tl3Cu3Ta2S8
Space group C2 (No. 5), 32 atoms in the conventional cell
Cell: a = 19.353 Å, b = 5.531 Å, c = 7.159 Å, β = 95.82 °
Ta ×4 at 0.1315 0.7314 0.1902; neighbours 4 S at 2.26–2.30 Å, 3 Cu at 2.76 Å
Tl ×4 at 0.3187 0.9897 0.2950; neighbours 7 S at 3.05–3.58 Å
Tl ×2 at 0.5000 0.4906 0.5000; neighbours 8 S at 3.29–3.44 Å
Cu ×2 at 0.5000 0.2337 0.0000; neighbours 4 S at 2.34 Å, 2 Ta at 2.76 Å
Cu ×4 at 0.1265 0.2316 0.1808; neighbours 4 S at 2.33–2.36 Å, 2 Ta at 2.77 Å
S ×4 at 0.2806 0.9829 0.8715; neighbours 1 Ta at 2.26 Å, 1 Cu at 2.33 Å, 3 Tl at 3.05–3.54 Å
S ×4 at 0.0957 0.9635 0.9321; neighbours 1 Ta at 2.30 Å, 2 Cu at 2.34 Å, 2 Tl at 3.44–3.58 Å
S ×4 at 0.1660 0.9834 0.4348; neighbours 1 Ta at 2.28 Å, 1 Cu at 2.34 Å, 4 Tl at 3.21–3.40 Å
S ×4 at 0.4609 0.9983 0.7385; neighbours 1 Ta at 2.30 Å, 2 Cu at 2.34–2.36 Å, 2 Tl at 3.34–3.41 Å
Volume 381.2 Å³ per formula unit, formation energy -0.711 eV/atom